# EGa2N3, E = Cr, Mn, Fe, Co and Ni, space group Cmc2_1 (No. 36) (computed, machine-learned potential, ±0.05 eV per atom)

| compound | a (Å) | b (Å) | c (Å) | volume per formula unit (Å³) | E–N distance (Å) | energy of formation (eV per formula unit) |
| --- | --- | --- | --- | --- | --- | --- |
| CrGa2N3 | 9.508 | 5.640 | 5.136 | 68.9 | 1.96 | -2.38 |
| MnGa2N3 | 9.772 | 5.558 | 5.124 | 69.6 | 1.94 | -2.46 |
| FeGa2N3 | 9.622 | 5.545 | 5.167 | 68.9 | 1.96 | -2.16 |
| CoGa2N3 | 9.579 | 5.505 | 5.140 | 67.8 | 1.92 | -1.05 |
| NiGa2N3 | 9.529 | 5.496 | 5.149 | 67.4 | 1.92 | -0.61 |


# RH26B10O8, R = Mn, Fe, Co, Ni and Zn, space group C2/c (No. 15)

| compound | a (Å) | b (Å) | c (Å) | β (°) | R–O distance (Å) | energy of formation (eV per formula unit) |
| --- | --- | --- | --- | --- | --- | --- |
| MnH26B10O8 | 12.743 | 6.429 | 18.772 | 103.9 | 2.12 | -29.78 |
| FeH26B10O8 | 12.672 | 6.404 | 18.666 | 104.3 | 2.07 | -28.37 |
| CoH26B10O8 | 12.640 | 6.341 | 18.676 | 104.2 | 2.03 | -28.07 |
| NiH26B10O8 | 12.602 | 6.323 | 18.592 | 104.2 | 2.01 | -27.98 |
| ZnH26B10O8 | 12.644 | 6.336 | 18.666 | 104.2 | 2.03 | -28.99 |


# XH4C2O6, X = Mn, Fe, Co and Zn, space group C2/c (No. 15)

| compound | a (Å) | b (Å) | c (Å) | β (°) | X–O distance (Å) | formation energy (eV per formula unit) |
| --- | --- | --- | --- | --- | --- | --- |
| MnH4C2O6 | 11.593 | 5.647 | 9.511 | 125.5 | 2.17 | -17.72 |
| FeH4C2O6 | 11.578 | 5.543 | 9.496 | 125.9 | 2.10 | -16.35 |
| CoH4C2O6 | 11.492 | 5.433 | 9.514 | 125.6 | 2.08 | -16.04 |
| ZnH4C2O6 | 11.509 | 5.406 | 9.546 | 125.7 | 2.07 | -17.01 |


# JH7C3NO6, J = Mn, Fe, Co and Ni, space group C2 (No. 5) (±0.05 eV/atom)

compound: MnH7C3NO6, FeH7C3NO6, CoH7C3NO6, NiH7C3NO6
a (Å): 12.363, 12.276, 12.258, 12.255
b (Å): 7.441, 7.405, 7.382, 7.328
c (Å): 8.549, 8.374, 8.248, 8.097
β (°): 91.5, 91.7, 91.3, 91.1
J–O distance (Å): 2.15, 2.08, 2.07, 2.03
energy of formation (eV/atom): -1.008, -0.929, -0.912, -0.912